Relaxed crystal structures (calculated, machine-learned potential, ±1.2 kcal/mol per atom)

Eu2HgGa
Space group Fm-3m (No. 225), 16 atoms in the conventional cell
Cell: a = 7.642 Å
Eu ×8 at 0.7500 0.7500 0.7500; neighbours 4 Hg at 3.31 Å, 4 Ga at 3.31 Å, 6 Eu at 3.82 Å
Ga ×4 at 0.0000 0.0000 0.0000; neighbours 8 Eu at 3.31 Å
Hg ×4 at 0.5000 0.0000 0.0000; neighbours 8 Eu at 3.31 Å
Volume 111.6 Å³ per formula unit, formation energy -50 kcal/mol

Eu2Ir3Ga9
Space group Cmcm (No. 63), 56 atoms in the conventional cell
Cell: a = 12.959 Å, b = 7.565 Å, c = 9.667 Å
Eu ×8 at 0.3362 0.1667 0.2500; neighbours 11 Ga at 3.05–3.13 Å, 6 Ir at 3.45–3.49 Å, 3 Eu at 4.25–4.39 Å
Ga ×8 at 0.5000 0.6655 0.9425; neighbours 3 Ir at 2.59 Å, 5 Ga at 2.74–2.86 Å, 2 Eu at 3.10 Å
Ga ×16 at 0.3339 0.1688 0.9259; neighbours 3 Ir at 2.57–2.61 Å, 5 Ga at 2.76–2.93 Å, 3 Eu at 3.05–3.13 Å
Ga ×4 at 0.5000 0.1288 0.7500; neighbours 2 Ir at 2.61 Å, 6 Ga at 2.71–2.76 Å, 2 Eu at 3.08 Å
Ga ×8 at 0.6038 0.5596 0.2500; neighbours 2 Ir at 2.61 Å, 6 Ga at 2.69–2.86 Å, 2 Eu at 3.07–3.12 Å
Ir ×4 at 0.5000 0.0000 0.0000; neighbours 8 Ga at 2.59 Å, 4 Eu at 3.45 Å
Ir ×8 at 0.6705 0.5000 0.0000; neighbours 8 Ga at 2.57–2.61 Å, 4 Eu at 3.47–3.49 Å
Volume 236.9 Å³ per formula unit, formation energy -212 kcal/mol